## Relaxed crystal structures (calculated, from a machine-learned potential, ±5 kJ/mol per atom)

### Co3C9SO9
Space group P-1 (No. 2), 88 atoms in the conventional cell
Cell: a = 9.418 Å, b = 12.886 Å, c = 12.987 Å, α = 109.73 °, β = 107.47 °, γ = 97.93 °
Co ×2 at 0.7927 0.7630 0.3029; neighbours 3 C at 1.80–1.83 Å, 1 S at 2.16 Å
Co ×2 at 0.3252 0.0988 0.2294; neighbours 3 C at 1.81–1.83 Å, 1 S at 2.14 Å
Co ×2 at 0.5307 0.6846 0.6515; neighbours 3 C at 1.80–1.82 Å, 1 S at 2.15 Å
Co ×2 at 0.0651 0.3881 0.7786; neighbours 3 C at 1.80–1.83 Å, 1 S at 2.15 Å, 1 Co at 2.59 Å
Co ×2 at 0.2767 0.3434 0.9249; neighbours 3 C at 1.80–1.83 Å, 1 S at 2.15 Å, 1 Co at 2.59 Å
Co ×2 at 0.6180 0.1682 0.2673; neighbours 3 C at 1.80–1.83 Å, 1 S at 2.15 Å
C ×2 at 0.3713 0.9640 0.8369; neighbours 1 O at 1.14 Å, 1 Co at 1.82 Å
C ×2 at 0.7011 0.1512 0.4027; neighbours 1 O at 1.14 Å, 1 Co at 1.80 Å
C ×2 at 0.9069 0.2887 0.7752; neighbours 1 O at 1.14 Å, 1 Co at 1.80 Å
C ×2 at 0.0204 0.6006 0.3612; neighbours 1 O at 1.14 Å, 1 Co at 1.82 Å
C ×2 at 0.6246 0.4391 0.3884; neighbours 1 O at 1.14 Å, 1 Co at 1.81 Å
C ×2 at 0.1515 0.2329 0.5483; neighbours 1 O at 1.14 Å, 1 Co at 1.82 Å
C ×2 at 0.6456 0.9390 0.6453; neighbours 1 O at 1.14 Å, 1 Co at 1.81 Å
C ×2 at 0.7152 0.0402 0.8902; neighbours 1 O at 1.14 Å, 1 Co at 1.83 Å
C ×2 at 0.6973 0.6262 0.6760; neighbours 1 O at 1.14 Å, 1 Co at 1.82 Å
C ×2 at 0.2222 0.7300 0.7280; neighbours 1 O at 1.14 Å, 1 Co at 1.83 Å
C ×2 at 0.9319 0.8878 0.3276; neighbours 1 O at 1.14 Å, 1 Co at 1.80 Å
C ×2 at 0.0584 0.5237 0.8813; neighbours 1 O at 1.14 Å, 1 Co at 1.83 Å
C ×2 at 0.8442 0.7704 0.0635; neighbours 1 O at 1.14 Å, 1 Co at 1.80 Å
C ×2 at 0.6240 0.8199 0.2899; neighbours 1 O at 1.14 Å, 1 Co at 1.83 Å
C ×2 at 0.7082 0.5359 0.9442; neighbours 1 O at 1.14 Å, 1 Co at 1.83 Å
C ×2 at 0.1289 0.1148 0.2000; neighbours 1 O at 1.14 Å, 1 Co at 1.83 Å
C ×2 at 0.4662 0.3179 0.9717; neighbours 1 O at 1.14 Å, 1 Co at 1.82 Å
C ×2 at 0.4935 0.6884 0.5086; neighbours 1 O at 1.14 Å, 1 Co at 1.80 Å
S ×2 at 0.6943 0.5823 0.1955; neighbours 3 Co at 2.15 Å
S ×2 at 0.5728 0.7875 0.8327; neighbours 3 Co at 2.14 Å
O ×2 at 0.7204 0.5191 0.4170; neighbours 1 C at 1.14 Å
O ×2 at 0.9256 0.4069 0.5513; neighbours 1 C at 1.14 Å
O ×2 at 0.8756 0.3316 0.2709; neighbours 1 C at 1.14 Å
O ×2 at 0.7968 0.5854 0.6944; neighbours 1 C at 1.14 Å
O ×2 at 0.0509 0.6082 0.9428; neighbours 1 C at 1.14 Å
O ×2 at 0.4672 0.6889 0.4170; neighbours 1 C at 1.14 Å
O ×2 at 0.3017 0.5378 0.1389; neighbours 1 C at 1.14 Å
O ×2 at 0.0045 0.1203 0.1782; neighbours 1 C at 1.14 Å
O ×2 at 0.7563 0.1395 0.4879; neighbours 1 C at 1.14 Å
O ×2 at 0.0182 0.9686 0.3437; neighbours 1 C at 1.14 Å
O ×2 at 0.5878 0.3070 0.0009; neighbours 1 C at 1.14 Å
O ×2 at 0.9219 0.8415 0.0562; neighbours 1 C at 1.14 Å
O ×2 at 0.1181 0.2278 0.4544; neighbours 1 C at 1.14 Å
O ×2 at 0.7446 0.1255 0.9672; neighbours 1 C at 1.14 Å
O ×2 at 0.3570 0.0452 0.8992; neighbours 1 C at 1.14 Å
O ×2 at 0.8080 0.2250 0.7730; neighbours 1 C at 1.14 Å
O ×2 at 0.5232 0.8602 0.2846; neighbours 1 C at 1.14 Å
O ×2 at 0.6276 0.9604 0.5649; neighbours 1 C at 1.14 Å
Volume 341.0 Å³ per formula unit, formation energy -1499 kJ/mol

### BaSiO3
Space group R-3m (No. 166), 45 atoms in the conventional cell
Cell: a = 5.511 Å, c = 19.863 Å
Ba ×6 at 0.3333 0.6667 0.8801; neighbours 12 O at 2.77–2.86 Å
Ba ×3 at 0.0000 0.0000 0.0000; neighbours 12 O at 2.76–2.82 Å
Si ×6 at 0.6667 0.3333 0.7137; neighbours 6 O at 1.82–1.84 Å, 1 Si at 2.38 Å
Si ×3 at 0.6667 0.3333 0.8333; neighbours 6 O at 1.78 Å, 2 Si at 2.38 Å
O ×18 at 0.8086 0.1914 0.8917; neighbours 2 Si at 1.78–1.82 Å, 4 Ba at 2.77–2.82 Å
O ×9 at 0.5000 0.5000 0.0000; neighbours 2 Si at 1.84 Å, 4 Ba at 2.76–2.86 Å
Volume 58.0 Å³ per formula unit, formation energy -1517 kJ/mol

### Na2ZnH16P4O20
Space group P2_1/c (No. 14), 86 atoms in the conventional cell
Cell: a = 7.179 Å, b = 10.657 Å, c = 12.028 Å, β = 115.56 °
Na ×4 at 0.2075 0.1706 0.9606; neighbours 6 O at 2.31–2.53 Å
Zn ×2 at 0.5000 0.5000 0.0000; neighbours 6 O at 2.06–2.17 Å
P ×4 at 0.6776 0.2380 0.9159; neighbours 4 O at 1.50–1.57 Å
P ×4 at 0.0407 0.4557 0.7820; neighbours 4 O at 1.49–1.59 Å
H ×4 at 0.5152 0.0657 0.8934; neighbours 1 O at 1.00 Å
H ×4 at 0.8952 0.1093 0.0540; neighbours 1 O at 1.02 Å
H ×4 at 0.0900 0.5835 0.9287; neighbours 1 O at 0.99 Å
H ×4 at 0.8632 0.2898 0.7854; neighbours 1 O at 1.00 Å
H ×4 at 0.4703 0.3362 0.1574; neighbours 1 O at 0.98 Å
H ×4 at 0.2622 0.4091 0.1053; neighbours 1 O at 0.97 Å
H ×4 at 0.5085 0.1233 0.1963; neighbours 1 O at 0.98 Å
H ×4 at 0.3428 0.0392 0.2039; neighbours 1 O at 0.98 Å
O ×4 at 0.5059 0.1519 0.9238; neighbours 1 H at 1.00 Å, 1 P at 1.57 Å, 1 Na at 2.38 Å
O ×4 at 0.6454 0.2516 0.7838; neighbours 1 P at 1.51 Å
O ×4 at 0.8884 0.1677 0.9856; neighbours 1 H at 1.02 Å, 1 P at 1.57 Å, 1 Na at 2.44 Å
O ×4 at 0.6812 0.3592 0.9806; neighbours 1 P at 1.50 Å, 1 Zn at 2.06 Å
O ×4 at 0.9698 0.5369 0.8673; neighbours 1 H at 0.99 Å, 1 P at 1.59 Å
O ×4 at 0.9047 0.4864 0.6503; neighbours 1 P at 1.49 Å, 1 Na at 2.31 Å
O ×4 at 0.0089 0.3140 0.8074; neighbours 1 H at 1.00 Å, 1 P at 1.58 Å, 1 Na at 2.34 Å
O ×4 at 0.2694 0.4725 0.8248; neighbours 1 P at 1.50 Å, 1 Zn at 2.06 Å
O ×4 at 0.3611 0.3694 0.0810; neighbours 2 H at 0.97 Å, 1 Zn at 2.17 Å, 1 Na at 2.53 Å
O ×4 at 0.4058 0.0604 0.1484; neighbours 2 H at 0.98 Å, 1 Na at 2.39 Å
Volume 415.1 Å³ per formula unit, formation energy -7204 kJ/mol